Relaxed crystal structures (calculated, ±0.05 eV per atom)

### HoMnGa
Space group Amm2 (No. 38), 18 atoms in the conventional cell
Cell: a = 3.959 Å, b = 12.475 Å, c = 7.208 Å
Ho ×4; neighbours 5 Ga at 2.94–3.22 Å, 6 Mn at 2.95–3.23 Å, 6 Ho at 3.77–3.96 Å
Ho ×2; neighbours 5 Ga at 2.92–3.28 Å, 6 Mn at 2.93–3.21 Å, 6 Ho at 3.77–3.96 Å
Mn ×4; neighbours 2 Ga at 2.71 Å, 1 Mn at 2.80 Å, 6 Ho at 2.93–2.96 Å
Mn ×2; neighbours 4 Ga at 2.65–3.10 Å, 2 Mn at 2.80 Å, 6 Ho at 3.21–3.23 Å
Ga ×2; neighbours 2 Mn at 2.65 Å, 4 Ga at 2.71 Å, 3 Ho at 2.92–2.94 Å
Ga ×4; neighbours 2 Ga at 2.71 Å, 3 Mn at 2.71–3.10 Å, 6 Ho at 3.13–3.28 Å
Volume 59.3 Å³ per formula unit, formation energy -0.89 eV per formula unit

---

### Ho3Mn3Ga2Si
Space group P-62m (No. 189), 9 atoms in the conventional cell
Cell: a = 7.075 Å, c = 4.072 Å
Ho ×3; neighbours 1 Si at 2.92 Å, 4 Ga at 2.95 Å, 6 Mn at 3.22–3.25 Å, 6 Ho at 3.69–4.07 Å
Mn ×3; neighbours 2 Si at 2.63 Å, 2 Ga at 2.78 Å, 2 Mn at 2.87 Å, 6 Ho at 3.22–3.25 Å
Ga ×2; neighbours 3 Mn at 2.78 Å, 6 Ho at 2.95 Å
Si ×1; neighbours 6 Mn at 2.63 Å, 3 Ho at 2.92 Å
Volume 176.5 Å³ per formula unit, formation energy -4.42 eV per formula unit